Relaxed crystal structures (calculated, ±5 kJ/mol per atom)

### CeFe4As12
Space group Im-3 (No. 204), 34 atoms in the conventional cell
Cell: a = 8.263 Å
Ce ×2 at 0.5000 0.5000 0.5000
Fe ×8 at 0.7500 0.7500 0.7500
As ×24 at 0.8453 0.0000 0.6558
Volume 282.1 Å³ per formula unit, formation energy -730 kJ/mol

### Ce2FeAs2O
Space group P-3m1 (No. 164), 6 atoms in the conventional cell
Cell: a = 3.853 Å, c = 8.294 Å
Ce ×2 at 0.3333 0.6667 0.6678
Fe ×1 at 0.0000 0.0000 0.0000
As ×2 at 0.3333 0.6667 0.1152
O ×1 at 0.0000 0.0000 0.5000
Volume 106.6 Å³ per formula unit, formation energy -887 kJ/mol

### CeFeAsO
Space group P4/nmm (No. 129), 8 atoms in the conventional cell, origin choice 2
Cell: a = 3.968 Å, c = 8.431 Å
Ce ×2 at 0.7500 0.7500 0.8554
Fe ×2 at 0.7500 0.2500 0.5000
As ×2 at 0.7500 0.7500 0.3447
O ×2 at 0.7500 0.2500 0.0000
Volume 66.4 Å³ per formula unit, formation energy -767 kJ/mol

### K3CeAs2O8
Space group P2_1/m (No. 11), 28 atoms in the conventional cell
Cell: a = 7.543 Å, b = 5.844 Å, c = 9.853 Å, β = 91.13 °
K ×2 at 0.1363 0.7500 0.9090
K ×2 at 0.6955 0.7500 0.5846
K ×2 at 0.9908 0.7500 0.3062
Ce ×2 at 0.4902 0.7500 0.2113
As ×2 at 0.6946 0.7500 0.9274
As ×2 at 0.2577 0.7500 0.5844
O ×2 at 0.3149 0.7500 0.4200
O ×4 at 0.7543 0.9843 0.8398
O ×2 at 0.7901 0.7500 0.0837
O ×2 at 0.0393 0.7500 0.6039
O ×4 at 0.3465 0.9846 0.6591
O ×2 at 0.4749 0.7500 0.9542
Volume 217.1 Å³ per formula unit, formation energy -3154 kJ/mol

### Li2CeAs2
Space group P-3m1 (No. 164), 5 atoms in the conventional cell
Cell: a = 4.221 Å, c = 6.793 Å
Li ×2 at 0.6667 0.3333 0.3764
Ce ×1 at 0.0000 0.0000 0.0000
As ×2 at 0.6667 0.3333 0.7659
Volume 104.8 Å³ per formula unit, formation energy -518 kJ/mol

### CeMnAsO
Space group P4/nmm (No. 129), 8 atoms in the conventional cell, origin choice 2
Cell: a = 4.071 Å, c = 8.865 Å
Ce ×2 at 0.7500 0.7500 0.8675
Mn ×2 at 0.7500 0.2500 0.5000
As ×2 at 0.7500 0.7500 0.3257
O ×2 at 0.7500 0.2500 0.0000
Volume 73.5 Å³ per formula unit, formation energy -823 kJ/mol

### CeNi2As2
Space group I4/mmm (No. 139), 10 atoms in the conventional cell
Cell: a = 4.092 Å, c = 9.895 Å
Ce ×2 at 0.0000 0.0000 0.0000
Ni ×4 at 0.5000 0.0000 0.2500
As ×4 at 0.5000 0.5000 0.1318
Volume 82.8 Å³ per formula unit, formation energy -462 kJ/mol

### Ce6Ni20As13
Space group P-6 (No. 174), 39 atoms in the conventional cell
Cell: a = 13.159 Å, c = 3.935 Å
Ce ×3 at 0.7161 0.5315 0.5000
Ce ×3 at 0.5347 0.8138 0.0000
Ni ×3 at 0.8884 0.8031 0.5000
Ni ×1 at 0.6667 0.3333 0.0000
Ni ×3 at 0.8553 0.9377 0.0000
Ni ×1 at 0.3333 0.6667 0.5000
Ni ×3 at 0.9774 0.5656 0.5000
Ni ×3 at 0.9281 0.6878 0.0000
Ni ×3 at 0.4137 0.9773 0.0000
Ni ×3 at 0.6787 0.7557 0.5000
As ×3 at 0.8659 0.4817 0.0000
As ×3 at 0.7668 0.7270 0.0000
As ×3 at 0.3888 0.8657 0.5000
As ×3 at 0.7250 0.9548 0.5000
As ×1 at 0.0000 0.0000 0.5000
Volume 590.1 Å³ per formula unit, formation energy -3093 kJ/mol

* * *

Relaxed crystal structures (±0.7 kcal/mol per atom)

CeAsO4
Space group P2_1/c (No. 14), 24 atoms in the conventional cell
Cell: a = 6.706 Å, b = 7.137 Å, c = 8.315 Å, β = 126.32 °
Ce ×4 at 0.3176 0.1529 0.7191; neighbours 10 O at 2.44–3.34 Å
As ×4 at 0.8104 0.1631 0.6966; neighbours 4 O at 1.67 Å
O ×4 at 0.1565 0.6082 0.9834; neighbours 1 As at 1.68 Å, 3 Ce at 2.44–3.34 Å
O ×4 at 0.3933 0.6579 0.3912; neighbours 1 As at 1.69 Å, 3 Ce at 2.52–2.92 Å
O ×4 at 0.1046 0.2142 0.8826; neighbours 1 As at 1.67 Å, 2 Ce at 2.46–2.53 Å
O ×4 at 0.6774 0.5029 0.2475; neighbours 1 As at 1.68 Å, 2 Ce at 2.47–2.54 Å
Volume 80.2 Å³ per formula unit, formation energy -376 kcal/mol

CeAsO3
Space group P2_1/m (No. 11), 10 atoms in the conventional cell
Cell: a = 4.372 Å, b = 5.253 Å, c = 6.117 Å, β = 105.10 °
Ce ×2 at 0.8361 0.7500 0.2037; neighbours 9 O at 2.50–2.84 Å
As ×2 at 0.5796 0.7500 0.6450; neighbours 3 O at 1.76 Å
O ×2 at 0.1699 0.7500 0.6197; neighbours 1 As at 1.76 Å, 3 Ce at 2.58–2.84 Å
O ×4 at 0.6940 0.5015 0.8422; neighbours 1 As at 1.76 Å, 3 Ce at 2.50–2.62 Å
Volume 67.8 Å³ per formula unit, formation energy -316 kcal/mol

CeAsO3
Space group P2_1/c (No. 14), 40 atoms in the conventional cell
Cell: a = 8.952 Å, b = 7.766 Å, c = 8.261 Å, β = 103.31 °
Ce ×4 at 0.5983 0.3342 0.2317; neighbours 9 O at 2.44–2.87 Å
Ce ×4 at 0.9901 0.1893 0.1550; neighbours 8 O at 2.39–2.69 Å
As ×4 at 0.7947 0.9846 0.4506; neighbours 3 O at 1.73–1.78 Å
As ×4 at 0.6866 0.9077 0.0631; neighbours 3 O at 1.73–1.78 Å
O ×4 at 0.6027 0.0411 0.4057; neighbours 1 As at 1.73 Å, 3 Ce at 2.48–2.87 Å
O ×4 at 0.8431 0.4677 0.1666; neighbours 1 As at 1.78 Å, 3 Ce at 2.52–2.59 Å
O ×4 at 0.8685 0.1761 0.3834; neighbours 1 As at 1.77 Å, 3 Ce at 2.39–2.75 Å
O ×4 at 0.3753 0.1359 0.1475; neighbours 1 As at 1.73 Å, 2 Ce at 2.49–2.54 Å
O ×4 at 0.6868 0.1349 0.0452; neighbours 1 As at 1.77 Å, 3 Ce at 2.44–2.69 Å
O ×4 at 0.8896 0.8895 0.0936; neighbours 1 As at 1.78 Å, 3 Ce at 2.51–2.62 Å
Volume 69.9 Å³ per formula unit, formation energy -318 kcal/mol

* * *

Relaxed crystal structures (±0.04 eV/atom)

### CeAsS
Space group P2_1/m (No. 11), 6 atoms in the conventional cell
Cell: a = 3.983 Å, b = 3.909 Å, c = 8.672 Å, β = 90.96 °
Ce ×2 at 0.2387 0.7500 0.2916; neighbours 5 S at 2.87–2.92 Å, 4 As at 3.14–3.25 Å
As ×2 at 0.7060 0.7500 0.0040; neighbours 2 As at 2.55 Å, 4 Ce at 3.14–3.25 Å
S ×2 at 0.2554 0.7500 0.6286; neighbours 5 Ce at 2.87–2.92 Å
Volume 67.5 Å³ per formula unit, formation energy -1.871 eV/atom

### Ba5Re3ClO15
Space group P6_3cm (No. 185), 48 atoms in the conventional cell
Cell: a = 10.859 Å, c = 7.744 Å
Ba ×6 at 0.2616 0.0000 0.7263; neighbours 9 O at 2.74–3.19 Å, 2 Cl at 3.32–3.57 Å
Ba ×4 at 0.6667 0.3333 0.9870; neighbours 9 O at 2.69–2.74 Å
Re ×6 at 0.3914 0.0000 0.2811; neighbours 5 O at 1.74–1.84 Å
Cl ×2 at 0.0000 0.0000 0.4474; neighbours 6 Ba at 3.32–3.57 Å
O ×12 at 0.5523 0.4210 0.2410; neighbours 1 Re at 1.84 Å, 3 Ba at 2.69–2.74 Å
O ×12 at 0.2562 0.8671 0.4223; neighbours 1 Re at 1.82 Å, 3 Ba at 2.74–2.85 Å
O ×6 at 0.7048 0.0000 0.6016; neighbours 1 Re at 1.74 Å, 3 Ba at 2.93–3.19 Å
Volume 395.4 Å³ per formula unit, formation energy -2.532 eV/atom
Same arrangement of atoms: Ba5Os3ClO15, Ba5Re3BrO15, Ba5Re3IO15

### CrS2O8
Space group P1 (No. 1), 33 atoms in the conventional cell
Cell: a = 7.942 Å, b = 8.050 Å, c = 8.654 Å, α = 62.52 °, β = 63.51 °, γ = 60.68 °
Cr ×1 at 0.3597 0.3495 0.9321; neighbours 6 O at 1.95–1.98 Å
Cr ×1 at 0.6285 0.6563 0.0624; neighbours 6 O at 1.77–1.94 Å
Cr ×1 at 0.8588 0.8499 0.4525; neighbours 6 O at 1.79–1.96 Å
S ×1 at 0.7447 0.4733 0.7590; neighbours 4 O at 1.41–1.55 Å
S ×1 at 0.0353 0.7443 0.7560; neighbours 4 O at 1.41–1.57 Å
S ×1 at 0.4757 0.0369 0.7462; neighbours 4 O at 1.41–1.55 Å
S ×1 at 0.5350 0.9476 0.2557; neighbours 4 O at 1.41–1.54 Å
S ×1 at 0.9529 0.2593 0.2393; neighbours 4 O at 1.41–1.51 Å
S ×1 at 0.2457 0.5342 0.2578; neighbours 4 O at 1.41–1.59 Å
O ×1 at 0.2860 0.5050 0.0892; neighbours 1 S at 1.45 Å, 1 Cr at 1.98 Å
O ×1 at 0.5230 0.1180 0.0880; neighbours 1 S at 1.47 Å, 1 Cr at 1.96 Å
O ×1 at 0.9364 0.3451 0.7846; neighbours 1 S at 1.41 Å
O ×1 at 0.1216 0.2758 0.0737; neighbours 1 S at 1.47 Å, 1 Cr at 1.95 Å
O ×1 at 0.7443 0.6424 0.5858; neighbours 1 S at 1.49 Å, 1 Cr at 1.93 Å
O ×1 at 0.6202 0.3782 0.7726; neighbours 1 S at 1.46 Å, 1 Cr at 1.97 Å
O ×1 at 0.2399 0.6122 0.7675; neighbours 1 S at 1.46 Å, 1 Cr at 1.97 Å
O ×1 at 0.9825 0.9465 0.7335; neighbours 1 S at 1.41 Å
O ×1 at 0.3892 0.2410 0.7554; neighbours 1 S at 1.46 Å, 1 Cr at 1.97 Å
O ×1 at 0.6626 0.9636 0.3274; neighbours 1 S at 1.48 Å, 1 Cr at 1.91 Å
O ×1 at 0.3489 0.9331 0.3813; neighbours 1 S at 1.41 Å
O ×1 at 0.9504 0.3052 0.3795; neighbours 1 S at 1.41 Å
O ×1 at 0.0317 0.7215 0.5865; neighbours 1 S at 1.57 Å, 1 Cr at 1.79 Å
O ×1 at 0.6738 0.0172 0.6045; neighbours 1 S at 1.49 Å, 1 Cr at 1.92 Å
O ×1 at 0.3502 0.9716 0.7312; neighbours 1 S at 1.41 Å
O ×1 at 0.6643 0.7570 0.1975; neighbours 1 S at 1.54 Å, 1 Cr at 1.87 Å
O ×1 at 0.9668 0.0468 0.2909; neighbours 1 S at 1.51 Å, 1 Cr at 1.85 Å
O ×1 at 0.7604 0.3829 0.1845; neighbours 1 S at 1.51 Å, 1 Cr at 1.91 Å
O ×1 at 0.3921 0.6414 0.2141; neighbours 1 S at 1.59 Å, 1 Cr at 1.77 Å
O ×1 at 0.2850 0.3614 0.4077; neighbours 1 S at 1.41 Å
O ×1 at 0.8990 0.6437 0.9104; neighbours 1 S at 1.48 Å, 1 Cr at 1.94 Å
O ×1 at 0.0478 0.6940 0.2838; neighbours 1 S at 1.47 Å, 1 Cr at 1.96 Å
O ×1 at 0.5314 0.9146 0.9282; neighbours 1 S at 1.55 Å, 1 Cr at 1.81 Å
O ×1 at 0.6086 0.5828 0.9042; neighbours 1 S at 1.55 Å, 1 Cr at 1.81 Å
Volume 136.8 Å³ per formula unit, formation energy -1.482 eV/atom

### UF3
Space group I4/mmm (No. 139), 8 atoms in the conventional cell
Cell: a = 3.753 Å, c = 6.774 Å
U ×2 at 0.5000 0.5000 0.5000; neighbours 12 F at 2.53–2.65 Å
F ×4 at 0.0000 0.5000 0.2500; neighbours 4 U at 2.53 Å
F ×2 at 0.0000 0.0000 0.5000; neighbours 4 U at 2.65 Å
Volume 47.7 Å³ per formula unit, formation energy -3.782 eV/atom

### LiNiCPO7
Space group P2_1 (No. 4), 22 atoms in the conventional cell
Cell: a = 4.883 Å, b = 5.979 Å, c = 8.241 Å, β = 93.82 °
Li ×2 at 0.7643 0.0395 0.7624; neighbours 5 O at 1.90–2.27 Å
Ni ×2 at 0.2038 0.7464 0.8317; neighbours 6 O at 1.82–1.92 Å
P ×2 at 0.2822 0.2511 0.9251; neighbours 4 O at 1.52–1.55 Å
C ×2 at 0.2911 0.7436 0.5583; neighbours 3 O at 1.21–1.32 Å
O ×2 at 0.2004 0.4433 0.8087; neighbours 1 P at 1.53 Å, 1 Ni at 1.82 Å
O ×2 at 0.0482 0.7486 0.6171; neighbours 1 C at 1.31 Å, 1 Ni at 1.88 Å
O ×2 at 0.5250 0.2569 0.3175; neighbours 1 C at 1.32 Å, 1 Ni at 1.87 Å, 1 Li at 2.27 Å
O ×2 at 0.8244 0.5550 0.1828; neighbours 1 P at 1.54 Å, 1 Ni at 1.85 Å, 1 Li at 2.03 Å
O ×2 at 0.8497 0.7628 0.9138; neighbours 1 P at 1.52 Å, 1 Ni at 1.90 Å, 1 Li at 2.10 Å
O ×2 at 0.5960 0.2302 0.9603; neighbours 1 P at 1.55 Å, 1 Ni at 1.92 Å, 1 Li at 2.19 Å
O ×2 at 0.3414 0.7258 0.4172; neighbours 1 C at 1.21 Å, 1 Li at 1.90 Å
Volume 120.0 Å³ per formula unit, formation energy -1.704 eV/atom

### Cs4BiSbCl12
Space group P4/mmm (No. 123), 18 atoms in the conventional cell
Cell: a = 7.389 Å, c = 10.132 Å
Cs ×4 at 0.5000 0.0000 0.7694; neighbours 12 Cl at 3.51–3.79 Å
Bi ×1 at 0.0000 0.0000 0.0000; neighbours 6 Cl at 2.69–2.71 Å
Sb ×1 at 0.5000 0.5000 0.5000; neighbours 6 Cl at 2.36 Å
Cl ×2 at 0.0000 0.0000 0.7329; neighbours 1 Bi at 2.71 Å, 4 Cs at 3.71 Å
Cl ×2 at 0.5000 0.5000 0.2666; neighbours 1 Sb at 2.36 Å, 4 Cs at 3.71 Å
Cl ×4 at 0.7275 0.7275 0.5000; neighbours 1 Sb at 2.38 Å, 4 Cs at 3.79 Å
Cl ×4 at 0.2571 0.2571 0.0000; neighbours 1 Bi at 2.69 Å, 4 Cs at 3.51 Å
Volume 553.2 Å³ per formula unit, formation energy -1.627 eV/atom
Same arrangement of atoms: Rb4TlSbCl12, Cs4InSbCl12, Cs4TlSbCl12

* * *

Isostructural CeA4As12, A = Fe, Ru and Os, Im-3 (No. 204) (±0.05 eV/atom)

compound   a (Å)  volume per formula unit (Å³)  A–As distance (Å)  formation energy from the elements (eV/atom)
CeFe4As12  8.263  282.1                         2.34               -0.445
CeRu4As12  8.469  303.7                         2.43               -0.560
CeOs4As12  8.507  307.8                         2.44               -0.439

* * *

CeBO3 polymorphs (±0.8 kcal/mol)

A) P2_1/m, 61.5 Å³ per formula unit, relative energy 2.1 kcal/mol
   Ce: 9 O at 2.37–2.73 Å
   B: 3 O at 1.37 Å
   O: 1 B at 1.37 Å, 3 Ce at 2.37–2.73 Å
   O: 1 B at 1.37 Å, 3 Ce at 2.43–2.63 Å

B) Pnma, 59.2 Å³ per formula unit, relative energy 0.0 kcal/mol
   Ce: 9 O at 2.41–2.68 Å
   B: 3 O at 1.37 Å
   O: 1 B at 1.37 Å, 3 Ce at 2.41–2.68 Å
   O: 1 B at 1.37 Å, 3 Ce at 2.45–2.58 Å